SiC2N6F6 polymorphs (calculated, ±10 kJ/mol)

a) P1, 251.2 Å³ per formula unit, energy above the lowest 0.0 kJ/mol
   Si: 5 F at 1.60–1.68 Å
   C: 1 to 2 N at 1.16–1.33 Å, 0 to 1 F at 1.25 Å
   N: 0 to 1 N at 1.10 Å, 0 to 1 C at 1.16–1.33 Å
   F: 0 to 1 Si at 1.60–1.68 Å, 0 to 1 C at 1.25 Å
b) C2, 216.5 Å³ per formula unit, energy above the lowest 253.6 kJ/mol
   Si: 6 F at 1.68 Å
   C: 2 N at 1.16–1.33 Å
   N: 0 to 1 N at 1.10 Å, 0 to 1 C at 1.16–1.33 Å
   F: 1 Si at 1.68 Å


SiH8 polymorphs (±7 meV/atom)

a) I-4m2, 111.5 Å³ per formula unit, relative energy 0 meV/atom; a = 5.462 Å, c = 7.472 Å
   Si (0.000, 0.500, 0.250): 4 H at 1.48 Å
   H (0.000, 0.500, 0.700): 1 H at 0.74 Å
   H (0.000, 0.000, 0.450): 1 H at 0.74 Å
   H (0.221, 0.500, 0.364): 1 Si at 1.48 Å
b) Pmn2_1, 111.7 Å³ per formula unit, relative energy 0 meV/atom; a = 5.445 Å, b = 5.468 Å, c = 7.501 Å
   Si (0.500, 0.247, 0.859): 4 H at 1.48 Å
   H (0.500, 0.466, 0.974): 1 Si at 1.48 Å
   H (0.500, 0.025, 0.971): 1 Si at 1.48 Å
   H (0.721, 0.248, 0.745): 1 Si at 1.48 Å
   H (0.500, 0.293, 0.312): 1 H at 0.74 Å
   H (0.500, 0.233, 0.401): 1 H at 0.74 Å
   H (0.500, 0.756, 0.649): no near neighbours
   H (0.500, 0.689, 0.562): no near neighbours


SiO2 polymorphs (±0.5 kcal/mol)

1) P3_221, 37.1 Å³ per formula unit, relative energy 0.0 kcal/mol
   Si: 4 O at 1.61 Å
   O: 2 Si at 1.61 Å
2) Im-3m, 68.3 Å³ per formula unit, relative energy 2.6 kcal/mol
   Si: 4 O at 1.60 Å
   O: 2 Si at 1.60 Å
3) Cmcm, 57.4 Å³ per formula unit, relative energy 2.1 kcal/mol
   Si: 4 O at 1.59–1.61 Å
   O: 2 Si at 1.59–1.61 Å


SiP2O7 polymorphs (±1.5 kcal/mol)

A) P2_1/c, 92.7 Å³ per formula unit, energy above the lowest 13.5 kcal/mol
   Si: 6 O at 1.74–1.80 Å
   P: 4 O at 1.50–1.56 Å
   O: 1 to 2 P at 1.50–1.56 Å, 0 to 1 Si at 1.74–1.80 Å
B) P2_1/c, 106.6 Å³ per formula unit, energy above the lowest 0.0 kcal/mol
   Si: 6 O at 1.74–1.77 Å
   P: 4 O at 1.49–1.59 Å
   O: 1 to 2 P at 1.49–1.59 Å, 0 to 1 Si at 1.74–1.77 Å
C) Pa-3, 110.8 Å³ per formula unit, energy above the lowest 9.6 kcal/mol
   Si: 6 O at 1.74 Å
   P: 4 O at 1.49–1.58 Å
   O: 1 to 2 P at 1.49–1.58 Å, 0 to 1 Si at 1.74 Å
D) P2_1/c, 108.8 Å³ per formula unit, energy above the lowest 0.6 kcal/mol
   Si: 6 O at 1.73–1.78 Å
   P: 4 O at 1.50–1.58 Å
   O: 1 to 2 P at 1.50–1.58 Å, 0 to 1 Si at 1.73–1.78 Å
E) P6_3/m, 113.8 Å³ per formula unit, energy above the lowest 2.2 kcal/mol
   Si: 6 O at 1.76 Å
   P: 4 O at 1.51–1.56 Å
   O: 1 to 2 P at 1.51–1.56 Å, 0 to 1 Si at 1.76 Å


SiP4N2O13 polymorphs (±3 kcal/mol)

a) P-1, 259.4 Å³ per formula unit, energy above the lowest 49.1 kcal/mol; a = 4.894 Å, b = 7.567 Å, c = 14.212 Å, α = 88.7 °, β = 82.9 °, γ = 83.4 °
   Si: 6 O at 1.73–1.79 Å
   P: 4 O at 1.44–1.64 Å
   N: 1 O at 1.35 Å
   O: 0 to 1 N at 1.35 Å, 1 to 2 P at 1.44–1.64 Å, 0 to 1 Si at 1.73–1.79 Å
b) P-1, 277.6 Å³ per formula unit, energy above the lowest 0.0 kcal/mol; a = 4.906 Å, b = 7.583 Å, c = 15.114 Å, α = 84.0 °, β = 88.0 °, γ = 83.2 °
   Si: 6 O at 1.72–1.79 Å
   P: 4 O at 1.44–1.63 Å
   N: 1 O at 1.36–1.42 Å, 0 to 1 N at 1.23 Å
   O: 0 to 1 N at 1.36–1.42 Å, 1 to 2 P at 1.44–1.63 Å, 0 to 1 Si at 1.72–1.79 Å


SiPN3 polymorphs (±7 meV/atom)

1) P2_1, 55.3 Å³ per formula unit, relative energy 0 meV/atom; a = 5.221 Å, b = 4.650 Å, c = 5.234 Å, β = 119.6 °
   Si: 4 N at 1.64–1.78 Å
   P: 4 N at 1.53–1.68 Å
   N: 1 to 2 P at 1.53–1.68 Å, 1 to 2 Si at 1.64–1.78 Å

2) Cc, 55.3 Å³ per formula unit, relative energy 8 meV/atom; a = 5.218 Å, b = 9.110 Å, c = 9.312 Å, β = 90.2 °
   Si: 4 N at 1.63–1.78 Å
   P: 4 N at 1.53–1.70 Å
   N: 1 to 2 P at 1.53–1.70 Å, 1 to 2 Si at 1.63–1.78 Å